# Crystal structures (computed, ±5 kJ/mol per atom)

### Ce3PI3
Space group I4_132 (No. 214), 56 atoms in the conventional cell
Cell: a = 12.216 Å
Ce ×24; neighbours 2 P at 2.85 Å, 4 I at 3.23–3.29 Å
P ×8; neighbours 6 Ce at 2.85 Å
I ×24; neighbours 4 Ce at 3.23–3.29 Å
Volume 227.8 Å³ per formula unit, formation energy -1101 kJ/mol

### Rb2CeI5
Space group Pnma (No. 62), 32 atoms in the conventional cell
Cell: a = 14.365 Å, b = 9.983 Å, c = 9.114 Å
Rb ×8; neighbours 9 I at 3.61–4.20 Å
Ce ×4; neighbours 7 I at 3.16–3.27 Å
I ×4; neighbours 1 Ce at 3.16 Å, 4 Rb at 3.70–3.74 Å
I ×8; neighbours 2 Ce at 3.23–3.27 Å, 3 Rb at 3.84–4.20 Å
I ×4; neighbours 1 Ce at 3.21 Å, 4 Rb at 3.62 Å
I ×4; neighbours 1 Ce at 3.16 Å, 4 Rb at 3.61–3.63 Å
Volume 326.8 Å³ per formula unit, formation energy -1349 kJ/mol

### CeSI
Space group Pbca (No. 61), 24 atoms in the conventional cell
Cell: a = 7.019 Å, b = 14.271 Å, c = 7.300 Å
Ce ×8; neighbours 4 S at 2.82–2.85 Å, 4 I at 3.25–4.16 Å
S ×8; neighbours 4 Ce at 2.82–2.85 Å
I ×8; neighbours 4 Ce at 3.25–4.16 Å
Volume 91.4 Å³ per formula unit, formation energy -617 kJ/mol

### Ce3SiI3
Space group I4_132 (No. 214), 56 atoms in the conventional cell
Cell: a = 12.382 Å
Ce ×24; neighbours 2 Si at 2.92 Å, 4 I at 3.25–3.30 Å
Si ×8; neighbours 6 Ce at 2.92 Å
I ×24; neighbours 4 Ce at 3.25–3.30 Å
Volume 237.3 Å³ per formula unit, formation energy -923 kJ/mol

### CeSiI
Space group P-3m1 (No. 164), 6 atoms in the conventional cell
Cell: a = 4.156 Å, c = 11.633 Å
Ce ×2; neighbours 6 Si at 3.08–3.16 Å, 3 I at 3.22 Å
Si ×2; neighbours 3 Si at 2.40 Å, 6 Ce at 3.08–3.16 Å
I ×2; neighbours 3 Ce at 3.22 Å
Volume 87.0 Å³ per formula unit, formation energy -352 kJ/mol

### SrCeI4
Space group C2/c (No. 15), 24 atoms in the conventional cell
Cell: a = 10.102 Å, b = 14.668 Å, c = 7.337 Å, β = 124.26 °
Sr ×4; neighbours 8 I at 3.31–3.48 Å
Ce ×4; neighbours 8 I at 3.26–3.36 Å
I ×8; neighbours 2 Ce at 3.26–3.28 Å, 2 Sr at 3.31–3.48 Å
I ×8; neighbours 2 Ce at 3.33–3.36 Å, 2 Sr at 3.37–3.44 Å
Volume 224.7 Å³ per formula unit, formation energy -1015 kJ/mol

### CeIn3
Space group Pm-3m (No. 221), 4 atoms in the conventional cell
Cell: a = 4.654 Å
Ce ×1; neighbours 12 In at 3.29 Å, 6 Ce at 4.65 Å
In ×3; neighbours 4 Ce at 3.29 Å, 8 In at 3.29 Å
Volume 100.8 Å³ per formula unit, formation energy -227 kJ/mol

### Ce3In
Space group Pm-3m (No. 221), 4 atoms in the conventional cell
Cell: a = 4.913 Å
Ce ×3; neighbours 4 In at 3.47 Å, 14 Ce at 3.47–4.91 Å
In ×1; neighbours 12 Ce at 3.47 Å
Volume 118.6 Å³ per formula unit, formation energy -133 kJ/mol


# Crystal structure (±0.05 eV per atom)

### CeIrIn2
Space group Cmcm (No. 63), 16 atoms in the conventional cell
Cell: a = 4.401 Å, b = 10.198 Å, c = 7.811 Å
Ce ×4; neighbours 5 Ir at 2.89–4.17 Å, 10 In at 3.30–3.47 Å, 4 Ce at 4.16–4.40 Å
In ×8; neighbours 3 Ir at 2.77 Å, 4 In at 3.03–3.20 Å, 5 Ce at 3.30–3.47 Å
Ir ×4; neighbours 6 In at 2.77 Å, 5 Ce at 2.89–4.17 Å
Volume 87.6 Å³ per formula unit, formation energy -2.70 eV per formula unit